MY3S6 (P2_1/m), M = La, Ce, Pr and Nd (calculated, ±3 kJ/mol per atom)

compound  a (Å)   b (Å)  c (Å)   β (°)  M–S distance (Å)  formation energy (kJ/mol)
LaY3S6    11.031  3.989  11.317  108.7  2.93              −2384
CeY3S6    11.007  3.970  11.292  108.7  2.90              −2372
PrY3S6    10.991  3.962  11.270  108.6  2.88              −2359
NdY3S6    10.978  3.954  11.257  108.6  2.87              −2356

---

ZZnGa (P6_3mc), Z = La, Ce, Pr, Sm and Gd (±0.05 eV/atom)

LaZnGa: a 4.537 Å; c 7.686 Å; formation energy -0.612 eV/atom. CeZnGa: a 4.510 Å; c 7.485 Å; formation energy -0.617 eV/atom. PrZnGa: a 4.483 Å; c 7.449 Å; formation energy -0.642 eV/atom. SmZnGa: a 4.433 Å; c 7.290 Å; formation energy -0.648 eV/atom. GdZnGa: a 4.414 Å; c 7.207 Å; formation energy -0.644 eV/atom.

---

LZnGe (P6_3/mmc), L = Ce, Pr, Nd, Sm, Gd, Tb, Ho, Er and Tm (±5 kJ/mol per atom)

compound  a (Å)  c (Å)   volume per formula unit (Å³)  L–Zn distance (Å)  formation energy (kJ/mol)
CeZnGe    4.288  16.567  66.0                          3.05               -225
PrZnGe    4.272  16.325  64.5                          3.02               -230
NdZnGe    4.257  16.188  63.5                          3.01               -230
SmZnGe    4.233  15.971  62.0                          2.98               -226
GdZnGe    4.212  15.802  60.7                          2.94               -221
TbZnGe    4.200  15.625  59.7                          2.93               -221
HoZnGe    4.183  15.477  58.6                          2.90               -218
ErZnGe    4.173  15.386  58.0                          2.88               -215
TmZnGe    4.169  15.306  57.6                          2.87               -208

---

LZnTl (P6_3mc), L = Ce, Nd, Sm, Gd, Dy and Er (±1.2 kcal/mol per atom)

compound	a (Å)	c (Å)	L–Zn distance (Å)	formation energy (kcal/mol)
CeZnTl	4.731	7.630	3.16	-36
NdZnTl	4.690	7.507	3.12	-37
SmZnTl	4.664	7.424	3.09	-36
GdZnTl	4.649	7.321	3.07	-35
DyZnTl	4.622	7.257	3.04	-34
ErZnTl	4.598	7.213	3.02	-33